Polymorphs of TaNbO5 (computed, ±5 kJ/mol)

A) P2_1/c, 110.7 Å³ per formula unit, relative energy 0.0 kJ/mol; a = 13.360 Å, b = 5.546 Å, c = 13.794 Å, β = 120.0 °
   Ta: 4 to 5 O at 1.80–2.26 Å
   Nb: 6 O at 1.80–2.19 Å
   O: 1 to 2 Nb at 1.80–2.19 Å, 0 to 2 Ta at 1.80–2.26 Å

B) Pna2_1, 121.8 Å³ per formula unit, relative energy 1.7 kJ/mol; a = 12.223 Å, b = 7.053 Å, c = 5.653 Å
   Ta: 4 O at 1.81–1.86 Å
   Nb: 6 O at 1.84–2.08 Å
   O: 1 to 2 Nb at 1.84–2.08 Å, 0 to 1 Ta at 1.81–1.86 Å